Relaxed crystal structure (calculated, ±1.2 kcal/mol per atom)

Ce2FeRu3
Space group R-3m (No. 166), 18 atoms in the conventional cell
Cell: a = 5.523 Å, c = 11.802 Å
Ce ×6 at 0.6667 0.3333 0.9622
Fe ×3 at 0.6667 0.3333 0.3333
Ru ×9 at 0.1667 0.8333 0.8333
Volume 103.9 Å³ per formula unit, formation energy −35 kcal/mol